Relaxed crystal structures (computed, machine-learned potential, ±0.03 eV per atom)

Sn2Nb2O7
Space group Cc (No. 9), 44 atoms in the conventional cell
Cell: a = 10.775 Å, b = 10.483 Å, c = 7.528 Å, β = 134.18 °
Nb ×4 at 0.1248 0.5002 0.7541; neighbours 6 O at 1.85–2.16 Å
Nb ×4 at 0.8802 0.2511 0.7575; neighbours 6 O at 1.83–2.26 Å
Sn ×4 at 0.4053 0.7713 0.2936; neighbours 5 O at 1.98–2.91 Å
Sn ×4 at 0.6517 0.4973 0.7743; neighbours 6 O at 2.19–2.79 Å
O ×4 at 0.1008 0.4328 0.4740; neighbours 2 Nb at 1.97–2.06 Å, 1 Sn at 2.27 Å
O ×4 at 0.9111 0.6225 0.4711; neighbours 2 Nb at 1.92–2.16 Å, 2 Sn at 2.41–2.71 Å
O ×4 at 0.1003 0.1870 0.9775; neighbours 2 Nb at 1.83–2.26 Å, 2 Sn at 2.70–2.79 Å
O ×4 at 0.9139 0.6281 0.0932; neighbours 2 Nb at 1.97–2.15 Å, 2 Sn at 2.43–2.48 Å
O ×4 at 0.2791 0.6254 0.8312; neighbours 2 Nb at 1.86–2.02 Å
O ×4 at 0.2782 0.3724 0.9714; neighbours 2 Nb at 1.85–2.06 Å, 1 Sn at 2.91 Å
O ×4 at 0.7293 0.5916 0.6022; neighbours 3 Sn at 1.98–2.21 Å
Volume 152.5 Å³ per formula unit, formation energy −25.23 eV per formula unit

SnNb2O6
Space group C2/c (No. 15), 36 atoms in the conventional cell
Cell: a = 16.999 Å, b = 4.872 Å, c = 5.540 Å, β = 90.78 °
Nb ×8 at 0.1697 0.2390 0.6778; neighbours 6 O at 1.83–2.18 Å
Sn ×4 at 0.5000 0.2672 0.7500; neighbours 4 O at 2.15–2.37 Å
O ×8 at 0.2808 0.4354 0.6485; neighbours 3 Nb at 1.95–2.18 Å
O ×8 at 0.1425 0.4556 0.9326; neighbours 2 Nb at 1.83–2.06 Å
O ×8 at 0.0725 0.9191 0.0937; neighbours 1 Nb at 1.88 Å, 2 Sn at 2.15–2.37 Å
Volume 114.7 Å³ per formula unit, formation energy −23.18 eV per formula unit